Relaxed crystal structures (calculated, ±5 kJ/mol per atom)

### MnS2O12
Space group Pnma (No. 62), 60 atoms in the conventional cell
Cell: a = 8.265 Å, b = 17.013 Å, c = 5.716 Å
Mn ×4 at 0.5000 0.5000 0.0000; neighbours 6 O at 1.87–1.94 Å
S ×8 at 0.6923 0.4058 0.6930; neighbours 4 O at 1.40–1.60 Å
O ×4 at 0.9496 0.2500 0.3760; neighbours 1 O at 1.21 Å
O ×4 at 0.8477 0.2500 0.2249; neighbours 1 O at 1.21 Å
O ×8 at 0.6102 0.3358 0.6402; neighbours 1 S at 1.40 Å
O ×8 at 0.6331 0.4184 0.1071; neighbours 1 O at 1.45 Å, 1 Mn at 1.87 Å
O ×8 at 0.5861 0.4774 0.7029; neighbours 1 S at 1.50 Å, 1 Mn at 1.88 Å
O ×8 at 0.7685 0.4068 0.9502; neighbours 1 O at 1.45 Å, 1 S at 1.60 Å
O ×8 at 0.8335 0.4208 0.5440; neighbours 1 S at 1.47 Å, 1 Mn at 1.94 Å
Volume 200.9 Å³ per formula unit, formation energy -1303 kJ/mol

---

### Ti2MnSi
Space group F-43m (No. 216), 16 atoms in the conventional cell
Cell: a = 6.021 Å
Ti ×4 at 0.5000 0.0000 0.5000; neighbours 4 Ti at 2.61 Å, 4 Si at 2.61 Å, 6 Mn at 3.01 Å
Ti ×4 at 0.7500 0.2500 0.7500; neighbours 4 Mn at 2.61 Å, 4 Ti at 2.61 Å, 6 Si at 3.01 Å
Mn ×4 at 0.0000 0.5000 0.0000; neighbours 10 Ti at 2.61–3.01 Å, 4 Si at 2.61 Å
Si ×4 at 0.7500 0.2500 0.2500; neighbours 4 Mn at 2.61 Å, 10 Ti at 2.61–3.01 Å
Volume 54.6 Å³ per formula unit, formation energy -129 kJ/mol
Same arrangement of atoms: Ti2CoGe, Nb2VRe, Ti2NiIn, TaTcPb2